Crystal structure (calculated, ±0.05 eV/atom)

### LiSr2H8O6
Space group P1 (No. 1), 17 atoms in the conventional cell
Cell: a = 3.846 Å, b = 7.710 Å, c = 7.917 Å, α = 76.33 °, β = 78.77 °, γ = 77.75 °
Sr ×1 at 0.9601 0.6218 0.6640; neighbours 6 O at 2.38–2.78 Å
Sr ×1 at 0.9366 0.3121 0.2142; neighbours 6 O at 2.44–2.73 Å
Li ×1 at 0.3677 0.6373 0.2905; neighbours 3 O at 1.80–1.91 Å
H ×1 at 0.3106 0.2269 0.8380; neighbours 1 O at 0.99 Å
H ×1 at 0.9093 0.2225 0.8412; neighbours 1 O at 0.99 Å
H ×1 at 0.8593 0.9212 0.3227; neighbours 1 O at 1.00 Å
H ×1 at 0.2572 0.9295 0.3351; neighbours 1 O at 1.00 Å
H ×1 at 0.3025 0.8490 0.8159; neighbours 1 O at 0.96 Å
H ×1 at 0.5784 0.0541 0.1218; neighbours 1 O at 0.97 Å
H ×1 at 0.6038 0.3788 0.5492; neighbours 1 O at 0.97 Å
H ×1 at 0.3713 0.5882 0.0099; neighbours 1 O at 0.98 Å
O ×1 at 0.0657 0.2926 0.8737; neighbours 2 H at 0.99 Å, 2 Sr at 2.68 Å
O ×1 at 0.0783 0.8451 0.3692; neighbours 2 H at 1.00 Å, 1 Li at 1.91 Å, 1 Sr at 2.58 Å
O ×1 at 0.3648 0.7283 0.7927; neighbours 1 H at 0.96 Å, 2 Sr at 2.38 Å
O ×1 at 0.5289 0.0743 0.2413; neighbours 1 H at 0.97 Å, 2 Sr at 2.60 Å
O ×1 at 0.6175 0.4970 0.4740; neighbours 1 H at 0.97 Å, 1 Li at 1.89 Å, 3 Sr at 2.63–2.78 Å
O ×1 at 0.3879 0.5088 0.1254; neighbours 1 H at 0.98 Å, 1 Li at 1.80 Å, 2 Sr at 2.44 Å
Volume 220.3 Å³ per formula unit, formation energy -1.558 eV/atom